## Relaxed crystal structures (computed, from a machine-learned potential, ±0.03 eV/atom)

### Sr4Cu5Pb4Y2GaO16
Space group P1 (No. 1), 32 atoms in the conventional cell
Cell: a = 5.411 Å, b = 5.454 Å, c = 15.973 Å, α = 80.30 °, β = 80.66 °, γ = 89.96 °
Sr ×1 at 0.8973 0.8919 0.2189; neighbours 9 O at 2.64–2.85 Å
Sr ×1 at 0.3970 0.3915 0.2190; neighbours 9 O at 2.65–2.81 Å
Sr ×1 at 0.6036 0.6088 0.7813; neighbours 9 O at 2.61–2.76 Å
Sr ×1 at 0.1038 0.1077 0.7814; neighbours 9 O at 2.61–2.86 Å
Y ×1 at 0.4996 0.4977 0.0018; neighbours 8 O at 2.37–2.44 Å
Y ×1 at 0.9994 0.9985 0.0019; neighbours 8 O at 2.37–2.43 Å
Ga ×1 at 0.5559 0.0573 0.8836; neighbours 5 O at 1.89–1.94 Å
Cu ×1 at 0.7507 0.7572 0.5006; neighbours 2 O at 1.86 Å
Cu ×1 at 0.2449 0.2510 0.5011; neighbours 2 O at 1.87 Å
Cu ×1 at 0.4516 0.9488 0.1025; neighbours 5 O at 1.93–2.31 Å
Cu ×1 at 0.9524 0.4492 0.1007; neighbours 5 O at 1.92–2.38 Å
Cu ×1 at 0.0505 0.5508 0.8946; neighbours 5 O at 1.99–2.28 Å
Pb ×1 at 0.7968 0.3183 0.3892; neighbours 3 O at 2.11–2.36 Å
Pb ×1 at 0.2999 0.8018 0.3870; neighbours 4 O at 2.12–3.09 Å
Pb ×1 at 0.7020 0.1845 0.6139; neighbours 3 O at 2.25–2.31 Å
Pb ×1 at 0.2008 0.7007 0.6113; neighbours 4 O at 2.13–3.08 Å
O ×1 at 0.8800 0.3614 0.2538; neighbours 1 Pb at 2.11 Å, 1 Cu at 2.38 Å, 4 Sr at 2.71–2.85 Å
O ×1 at 0.3808 0.8837 0.2510; neighbours 1 Pb at 2.12 Å, 1 Cu at 2.31 Å, 4 Sr at 2.73–2.81 Å
O ×1 at 0.6156 0.1218 0.7586; neighbours 1 Ga at 1.94 Å, 1 Pb at 2.25 Å, 4 Sr at 2.72–2.76 Å
O ×1 at 0.1192 0.6079 0.7479; neighbours 1 Pb at 2.13 Å, 1 Cu at 2.28 Å, 4 Sr at 2.69–2.86 Å
O ×1 at 0.7064 0.2045 0.0916; neighbours 2 Cu at 1.93 Å, 2 Y at 2.37 Å, 2 Sr at 2.75 Å
O ×1 at 0.2066 0.7032 0.0922; neighbours 2 Cu at 1.93 Å, 2 Y at 2.38 Å, 2 Sr at 2.75 Å
O ×1 at 0.7875 0.8029 0.9061; neighbours 1 Ga at 1.90 Å, 1 Cu at 1.99 Å, 2 Y at 2.43 Å, 2 Sr at 2.73 Å
O ×1 at 0.3025 0.2876 0.9070; neighbours 1 Ga at 1.89 Å, 1 Cu at 1.99 Å, 2 Y at 2.42 Å, 2 Sr at 2.74 Å
O ×1 at 0.3023 0.8038 0.9059; neighbours 1 Ga at 1.90 Å, 1 Cu at 1.99 Å, 2 Y at 2.43 Å, 2 Sr at 2.72 Å
O ×1 at 0.7879 0.2864 0.9071; neighbours 1 Ga at 1.89 Å, 1 Cu at 1.99 Å, 2 Y at 2.41 Å, 2 Sr at 2.73–2.75 Å
O ×1 at 0.2064 0.2038 0.0915; neighbours 2 Cu at 1.92 Å, 2 Y at 2.37 Å, 2 Sr at 2.75 Å
O ×1 at 0.7067 0.7036 0.0923; neighbours 2 Cu at 1.92 Å, 2 Y at 2.38 Å, 2 Sr at 2.75 Å
O ×1 at 0.8669 0.7337 0.3859; neighbours 1 Cu at 1.86 Å, 3 Pb at 2.29–3.09 Å, 1 Sr at 2.64 Å
O ×1 at 0.3674 0.3864 0.3866; neighbours 1 Cu at 1.87 Å, 2 Pb at 2.30–2.36 Å, 1 Sr at 2.65 Å
O ×1 at 0.6344 0.7762 0.6165; neighbours 1 Cu at 1.88 Å, 3 Pb at 2.25–3.08 Å, 1 Sr at 2.61 Å
O ×1 at 0.1230 0.1168 0.6167; neighbours 1 Cu at 1.88 Å, 2 Pb at 2.31 Å, 1 Sr at 2.61 Å
Volume 458.3 Å³ per formula unit, formation energy -2.038 eV/atom

### SrCuPrGaO5
Space group Cc (No. 9), 36 atoms in the conventional cell
Cell: a = 17.058 Å, b = 5.530 Å, c = 5.312 Å, β = 107.71 °
Sr ×4 at 0.0958 0.2641 0.9311; neighbours 9 O at 2.53–3.14 Å
Pr ×4 at 0.8093 0.2712 0.6360; neighbours 8 O at 2.37–3.11 Å
Ga ×4 at 0.9558 0.1842 0.2524; neighbours 4 O at 1.80–1.90 Å
Cu ×4 at 0.2049 0.2527 0.5381; neighbours 5 O at 1.92–2.39 Å
O ×4 at 0.7226 0.9993 0.3054; neighbours 2 Cu at 1.93 Å, 2 Pr at 2.44–2.46 Å, 2 Sr at 2.78 Å
O ×4 at 0.8602 0.3319 0.2466; neighbours 1 Ga at 1.82 Å, 3 Pr at 2.37–3.11 Å
O ×4 at 0.9469 0.8734 0.3917; neighbours 2 Ga at 1.90 Å, 1 Pr at 2.46 Å, 1 Sr at 2.60 Å
O ×4 at 0.0588 0.2924 0.4112; neighbours 1 Ga at 1.80 Å, 1 Cu at 2.39 Å, 4 Sr at 2.53–3.14 Å
O ×4 at 0.7075 0.5045 0.2875; neighbours 2 Cu at 1.92 Å, 2 Pr at 2.46–2.48 Å, 2 Sr at 2.66–2.70 Å
Volume 119.4 Å³ per formula unit, formation energy -2.600 eV/atom

### SrCuPrGaO5
Space group Cm (No. 8), 36 atoms in the conventional cell
Cell: a = 7.654 Å, b = 16.181 Å, c = 5.305 Å, β = 133.73 °
Sr ×4 at 0.7369 0.1398 0.4922; neighbours 9 O at 2.46–3.20 Å
Pr ×4 at 0.7756 0.3512 0.5355; neighbours 8 O at 2.33–3.05 Å
Ga ×2 at 0.8104 0.0000 0.1027; neighbours 4 O at 1.81–1.91 Å
Ga ×2 at 0.6802 0.5000 0.9630; neighbours 4 O at 1.81–1.93 Å
Cu ×4 at 0.7576 0.2499 0.0124; neighbours 5 O at 1.91–2.44 Å
O ×4 at 0.6695 0.0987 0.8929; neighbours 1 Ga at 1.81 Å, 1 Pr at 2.33 Å, 2 Sr at 2.60–2.92 Å
O ×4 at 0.8014 0.3992 0.0057; neighbours 1 Ga at 1.81 Å, 1 Cu at 2.44 Å, 2 Pr at 2.49–3.05 Å, 2 Sr at 2.51–3.20 Å
O ×2 at 0.6243 0.5000 0.2656; neighbours 2 Ga at 1.91–1.93 Å, 2 Pr at 2.63 Å
O ×2 at 0.3714 0.5000 0.5102; neighbours 2 Ga at 1.87 Å, 2 Sr at 2.46 Å
O ×4 at 0.5053 0.2562 0.5108; neighbours 2 Cu at 1.91 Å, 2 Pr at 2.51–2.54 Å, 2 Sr at 2.60–2.64 Å
O ×4 at 0.0105 0.2409 0.0177; neighbours 2 Cu at 1.92 Å, 2 Pr at 2.49–2.57 Å, 2 Sr at 2.60–2.65 Å
Volume 118.7 Å³ per formula unit, formation energy -2.581 eV/atom


## Sr8Ga16S31 polymorphs (±40 kJ/mol)

A) P1, 1278.9 Å³ per formula unit, relative energy 0.0 kJ/mol; a = 11.811 Å, b = 11.901 Å, c = 11.999 Å, α = 105.1 °, β = 104.8 °, γ = 118.5 °
   Sr: 7 to 8 S at 3.01–3.15 Å
   Ga: 3 to 4 S at 2.24–2.35 Å
   S: 2 Ga at 2.24–2.35 Å, 2 Sr at 3.01–3.15 Å

B) P1, 1278.2 Å³ per formula unit, relative energy 1716.4 kJ/mol; a = 11.071 Å, b = 11.356 Å, c = 11.526 Å, α = 86.9 °, β = 84.9 °, γ = 62.3 °
   Sr: 7 to 8 S at 2.87–3.83 Å
   Ga: 3 S at 2.25–2.55 Å, 0 to 1 Ga at 2.44–2.48 Å
   S: 1 to 3 Ga at 2.25–2.55 Å, 1 to 3 Sr at 2.87–3.83 Å, 0 to 1 S at 2.08–2.11 Å


## Relaxed crystal structures (±1.5 kcal/mol per atom)

Sr4CaMn2Ga2O10
Space group P1 (No. 1), 19 atoms in the conventional cell
Cell: a = 5.926 Å, b = 6.092 Å, c = 8.490 Å, α = 92.00 °, β = 108.04 °, γ = 105.95 °
Sr ×1; neighbours 7 O at 2.37–3.18 Å
Sr ×1; neighbours 6 O at 2.33–2.60 Å
Sr ×1; neighbours 7 O at 2.35–3.37 Å
Sr ×1; neighbours 7 O at 2.42–2.83 Å
Ca ×1; neighbours 6 O at 2.22–3.02 Å
Mn ×1; neighbours 5 O at 1.96–2.36 Å
Mn ×1; neighbours 5 O at 2.06–2.50 Å
Ga ×1; neighbours 4 O at 1.77–1.98 Å
Ga ×1; neighbours 4 O at 1.77–1.93 Å
O ×1; neighbours 2 Mn at 2.09–2.36 Å, 1 Ca at 2.27 Å, 3 Sr at 2.46–2.78 Å
O ×1; neighbours 1 Mn at 1.96 Å, 1 Ca at 2.22 Å, 2 Sr at 2.35–2.37 Å
O ×1; neighbours 2 Mn at 2.06–2.09 Å, 3 Sr at 2.50–3.18 Å, 1 Ca at 2.57 Å
O ×1; neighbours 2 Mn at 2.07–2.30 Å, 3 Sr at 2.60–2.69 Å, 1 Ca at 2.61 Å
O ×1; neighbours 1 Ga at 1.81 Å, 1 Ca at 2.31 Å, 2 Sr at 2.54–2.58 Å
O ×1; neighbours 1 Ga at 1.84 Å, 2 Mn at 2.24–2.50 Å, 2 Sr at 2.55–2.83 Å, 1 Ca at 3.02 Å
O ×1; neighbours 1 Ga at 1.77 Å, 3 Sr at 2.42–2.66 Å
O ×1; neighbours 1 Ga at 1.77 Å, 3 Sr at 2.33–2.71 Å
O ×1; neighbours 2 Ga at 1.89–1.93 Å, 3 Sr at 2.62–2.75 Å
O ×1; neighbours 2 Ga at 1.90–1.98 Å, 1 Mn at 2.34 Å, 3 Sr at 2.56–3.37 Å
Volume 277.8 Å³ per formula unit, formation energy -1147 kcal/mol

Mn3OF5
Space group Cm (No. 8), 36 atoms in the conventional cell
Cell: a = 9.231 Å, b = 6.880 Å, c = 7.341 Å, β = 109.89 °
Mn ×2; neighbours 1 O at 1.79 Å, 5 F at 1.98–2.05 Å
Mn ×2; neighbours 1 O at 2.07 Å, 5 F at 2.10–2.23 Å
Mn ×2; neighbours 2 O at 1.77–1.95 Å, 4 F at 1.99–2.13 Å
Mn ×2; neighbours 1 O at 2.04 Å, 5 F at 2.11–2.15 Å
Mn ×2; neighbours 6 F at 2.06–2.12 Å
Mn ×2; neighbours 5 F at 2.07–2.16 Å, 1 O at 2.11 Å
O ×2; neighbours 3 Mn at 1.79–2.11 Å
O ×2; neighbours 3 Mn at 1.77–2.07 Å
F ×4; neighbours 3 Mn at 2.05–2.13 Å
F ×4; neighbours 3 Mn at 2.09–2.12 Å
F ×2; neighbours 3 Mn at 1.99–2.16 Å
F ×2; neighbours 3 Mn at 1.98–2.23 Å
F ×2; neighbours 3 Mn at 2.11–2.15 Å
F ×2; neighbours 3 Mn at 2.06–2.10 Å
F ×4; neighbours 3 Mn at 2.03–2.15 Å
Volume 109.6 Å³ per formula unit, formation energy -567 kcal/mol

NaYSnP2SO12
Space group Cc (No. 9), 72 atoms in the conventional cell
Cell: a = 15.230 Å, b = 8.763 Å, c = 9.235 Å, β = 122.75 °
Na ×4; neighbours 6 O at 2.30–2.73 Å
Y ×4; neighbours 6 O at 2.15–2.28 Å
Sn ×4; neighbours 6 O at 1.98–2.10 Å
P ×4; neighbours 4 O at 1.50–1.55 Å
P ×4; neighbours 4 O at 1.50–1.55 Å
S ×4; neighbours 4 O at 1.45–1.49 Å
O ×4; neighbours 1 P at 1.55 Å, 1 Sn at 1.98 Å
O ×4; neighbours 1 S at 1.49 Å, 1 Sn at 2.10 Å
O ×4; neighbours 1 P at 1.55 Å, 1 Sn at 2.02 Å, 1 Na at 2.64 Å
O ×4; neighbours 1 P at 1.50 Å, 1 Y at 2.15 Å
O ×4; neighbours 1 P at 1.50 Å, 1 Y at 2.19 Å, 1 Na at 2.43 Å
O ×4; neighbours 1 S at 1.45 Å, 1 Y at 2.25 Å
O ×4; neighbours 1 P at 1.54 Å, 1 Sn at 2.00 Å, 1 Na at 2.73 Å
O ×4; neighbours 1 P at 1.55 Å, 1 Sn at 2.01 Å, 1 Na at 2.30 Å
O ×4; neighbours 1 S at 1.48 Å, 1 Sn at 2.09 Å
O ×4; neighbours 1 P at 1.52 Å, 1 Y at 2.20 Å, 1 Na at 2.38 Å
O ×4; neighbours 1 S at 1.46 Å, 1 Y at 2.28 Å
O ×4; neighbours 1 P at 1.52 Å, 1 Y at 2.21 Å, 1 Na at 2.42 Å
Volume 259.1 Å³ per formula unit, formation energy -1035 kcal/mol

Nd2Ni7
Space group R-3m (No. 166), 54 atoms in the conventional cell
Cell: a = 4.972 Å, c = 36.441 Å
Nd ×6; neighbours 18 Ni at 2.87–3.27 Å, 8 Nd at 3.51–4.97 Å
Nd ×6; neighbours 12 Ni at 2.84–3.17 Å, 10 Nd at 3.21–4.97 Å
Ni ×3; neighbours 6 Ni at 2.54 Å, 6 Nd at 2.96 Å
Ni ×6; neighbours 9 Ni at 2.44–2.87 Å, 3 Nd at 2.87 Å
Ni ×6; neighbours 9 Ni at 2.45–2.87 Å, 3 Nd at 2.87 Å
Ni ×9; neighbours 8 Ni at 2.45–2.49 Å, 4 Nd at 3.10 Å
Ni ×18; neighbours 7 Ni at 2.44–2.54 Å, 5 Nd at 2.84–3.27 Å
Volume 130.0 Å³ per formula unit, formation energy -70 kcal/mol

Tb2RuGe2
Space group C2/m (No. 12), 20 atoms in the conventional cell
Cell: a = 10.720 Å, b = 4.254 Å, c = 10.161 Å, β = 118.39 °
Tb ×4; neighbours 6 Ge at 2.91–3.19 Å, 2 Ru at 3.28 Å, 9 Tb at 3.51–4.25 Å
Tb ×4; neighbours 7 Ge at 2.92–3.42 Å, 4 Ru at 3.07–3.16 Å, 7 Tb at 3.52–4.25 Å
Ge ×4; neighbours 3 Ru at 2.44–2.50 Å, 1 Ge at 2.76 Å, 6 Tb at 2.91–3.42 Å
Ge ×4; neighbours 1 Ru at 2.60 Å, 1 Ge at 2.64 Å, 7 Tb at 2.92–3.19 Å
Ru ×4; neighbours 4 Ge at 2.44–2.60 Å, 6 Tb at 3.07–3.28 Å, 2 Ru at 3.20 Å
Volume 101.9 Å³ per formula unit, formation energy -101 kcal/mol

Pu5Rh4
Space group Pnma (No. 62), 36 atoms in the conventional cell
Cell: a = 7.220 Å, b = 14.363 Å, c = 7.436 Å
Pu ×8; neighbours 7 Rh at 2.89–3.19 Å, 11 Pu at 3.49–4.53 Å
Pu ×8; neighbours 6 Rh at 2.75–2.99 Å, 10 Pu at 3.30–4.00 Å
Pu ×4; neighbours 6 Rh at 2.72–3.15 Å, 8 Pu at 3.30–3.49 Å
Rh ×8; neighbours 8 Pu at 2.75–3.13 Å, 1 Rh at 2.93 Å
Rh ×4; neighbours 8 Pu at 2.72–3.19 Å, 1 Rh at 2.72 Å
Rh ×4; neighbours 1 Rh at 2.72 Å, 8 Pu at 2.76–3.15 Å
Volume 192.8 Å³ per formula unit, formation energy -116 kcal/mol

ZrRu2Ga
Space group Fm-3m (No. 225), 16 atoms in the conventional cell
Cell: a = 6.239 Å
Zr ×4; neighbours 8 Ru at 2.70 Å, 6 Ga at 3.12 Å
Ga ×4; neighbours 8 Ru at 2.70 Å, 6 Zr at 3.12 Å
Ru ×8; neighbours 4 Zr at 2.70 Å, 4 Ga at 2.70 Å, 6 Ru at 3.12 Å
Volume 60.7 Å³ per formula unit, formation energy -56 kcal/mol

Cd2SnO4
Space group Imma (No. 74), 28 atoms in the conventional cell
Cell: a = 6.374 Å, b = 6.412 Å, c = 9.387 Å
Cd ×4; neighbours 4 O at 2.16–2.23 Å
Cd ×4; neighbours 6 O at 2.24–2.35 Å
Sn ×4; neighbours 6 O at 2.02–2.12 Å
O ×8; neighbours 2 Sn at 2.12 Å, 2 Cd at 2.23–2.35 Å
O ×8; neighbours 1 Sn at 2.02 Å, 3 Cd at 2.16–2.24 Å
Volume 95.9 Å³ per formula unit, formation energy -262 kcal/mol


## Sr2Co2GaO7 polymorphs (±8 kJ/mol)

1) P1, 152.8 Å³ per formula unit, energy above the lowest 0.0 kJ/mol; a = 5.732 Å, b = 5.987 Å, c = 9.159 Å, α = 79.7 °, β = 81.1 °, γ = 88.7 °
   Sr: 8 to 9 O at 2.42–3.24 Å
   Ga: 4 O at 1.82–1.89 Å
   Co: 5 to 6 O at 1.68–2.38 Å
   O: 0 to 3 Co at 1.68–2.38 Å, 2 to 3 Sr at 2.42–3.24 Å, 0 to 2 Ga at 1.82–1.89 Å
2) Ima2, 151.6 Å³ per formula unit, energy above the lowest 139.2 kJ/mol; a = 23.173 Å, b = 5.144 Å, c = 5.087 Å
   Sr: 9 O at 2.44–2.79 Å
   Ga: 4 O at 1.85–1.88 Å
   Co: 4 O at 1.76–1.87 Å
   O: 0 to 2 Co at 1.76–1.87 Å, 2 to 4 Sr at 2.44–2.79 Å, 0 to 2 Ga at 1.85–1.88 Å


## Isostructural Sr2Cu2GGaO7, G = La, Pr, Nd, Sm, Eu, Tb, Dy, Ho, Er and Tm, Ima2 (No. 46) (±3 kJ/mol per atom)

Sr2Cu2LaGaO7: a 22.909 Å; b 5.565 Å; c 5.447 Å; volume per formula unit 173.6 Å³; G–O distance 2.48 Å; energy of formation -3040 kJ/mol. Sr2Cu2PrGaO7: a 22.816 Å; b 5.532 Å; c 5.419 Å; volume per formula unit 171.0 Å³; G–O distance 2.44 Å; energy of formation -3050 kJ/mol. Sr2Cu2NdGaO7: a 22.794 Å; b 5.520 Å; c 5.411 Å; volume per formula unit 170.2 Å³; G–O distance 2.42 Å; energy of formation -3055 kJ/mol. Sr2Cu2SmGaO7: a 22.753 Å; b 5.500 Å; c 5.395 Å; volume per formula unit 168.8 Å³; G–O distance 2.40 Å; energy of formation -3058 kJ/mol. Sr2Cu2EuGaO7: a 22.767 Å; b 5.489 Å; c 5.388 Å; volume per formula unit 168.3 Å³; G–O distance 2.40 Å; energy of formation -2967 kJ/mol. Sr2Cu2TbGaO7: a 22.720 Å; b 5.475 Å; c 5.375 Å; volume per formula unit 167.2 Å³; G–O distance 2.37 Å; energy of formation -3074 kJ/mol. Sr2Cu2DyGaO7: a 22.700 Å; b 5.467 Å; c 5.370 Å; volume per formula unit 166.6 Å³; G–O distance 2.36 Å; energy of formation -3078 kJ/mol. Sr2Cu2HoGaO7: a 22.693 Å; b 5.457 Å; c 5.364 Å; volume per formula unit 166.1 Å³; G–O distance 2.35 Å; energy of formation -3082 kJ/mol. Sr2Cu2ErGaO7: a 22.688 Å; b 5.450 Å; c 5.358 Å; volume per formula unit 165.6 Å³; G–O distance 2.34 Å; energy of formation -3085 kJ/mol. Sr2Cu2TmGaO7: a 22.684 Å; b 5.442 Å; c 5.351 Å; volume per formula unit 165.1 Å³; G–O distance 2.33 Å; energy of formation -3082 kJ/mol.


## MgGa4Ti2O10 polymorphs (±7 meV/atom)

a) Amm2, 185.0 Å³ per formula unit, relative energy 63 meV/atom
   Mg: 7 O at 2.08–2.42 Å
   Ti: 6 O at 1.84–2.20 Å
   Ga: 5 O at 1.84–2.06 Å
   O: 0 to 3 Ga at 1.84–2.06 Å, 1 to 2 Ti at 1.84–2.20 Å, 0 to 2 Mg at 2.08–2.42 Å

b) P1, 174.7 Å³ per formula unit, relative energy 40 meV/atom
   Mg: 6 O at 2.01–2.06 Å
   Ti: 6 O at 1.91–2.46 Å
   Ga: 5 to 6 O at 1.85–2.35 Å
   O: 2 to 3 Ga at 1.85–2.35 Å, 1 to 2 Ti at 1.91–2.46 Å, 0 to 1 Mg at 2.01–2.06 Å

c) P1, 171.8 Å³ per formula unit, relative energy 0 meV/atom
   Mg: 6 O at 1.99–2.14 Å
   Ti: 6 O at 1.90–2.37 Å
   Ga: 5 to 6 O at 1.86–2.14 Å
   O: 2 to 3 Ga at 1.86–2.14 Å, 0 to 1 Mg at 1.99–2.14 Å, 1 to 2 Ti at 1.90–2.37 Å


## Ti5Ga3 polymorphs (±5 kJ/mol)

a) I4/mcm, 130.3 Å³ per formula unit, relative energy 0.0 kJ/mol; a = 10.197 Å, c = 5.012 Å
   Ti (0.723, 0.578, 0.500): 6 Ga at 2.69–2.90 Å, 9 Ti at 2.87–3.40 Å
   Ti (0.000, 0.500, 0.250): 10 Ti at 2.51–3.20 Å, 4 Ga at 2.68 Å
   Ga (0.164, 0.664, 0.500): 10 Ti at 2.68–2.90 Å
   Ga (0.000, 0.000, 0.750): 2 Ga at 2.51 Å, 8 Ti at 2.71 Å

b) P6_3/mcm, 132.7 Å³ per formula unit, relative energy 0.6 kJ/mol; a = 7.587 Å, c = 5.323 Å
   Ti (0.763, 0.000, 0.750): 5 Ga at 2.62–2.92 Å, 10 Ti at 3.12–3.25 Å
   Ti (0.333, 0.667, 0.000): 8 Ti at 2.66–3.25 Å, 6 Ga at 2.68 Å
   Ga (0.396, 0.000, 0.750): 9 Ti at 2.62–2.92 Å